Relaxed crystal structure (computed, ±0.05 eV/atom)

### Zr4NiP
Space group P4/mcc (No. 124), 12 atoms in the conventional cell
Cell: a = 6.433 Å, c = 5.301 Å
Zr ×8 at 0.6595 0.1601 0.5000; neighbours 2 Ni at 2.76 Å, 2 P at 2.76 Å, 11 Zr at 2.91–3.42 Å
Ni ×2 at 0.5000 0.5000 0.2500; neighbours 2 Ni at 2.65 Å, 8 Zr at 2.76 Å
P ×2 at 0.0000 0.0000 0.2500; neighbours 8 Zr at 2.76 Å
Volume 109.7 Å³ per formula unit, formation energy -0.702 eV/atom
Same arrangement of atoms: Hf4CoP, Hf4FeP, Hf4CuP, Zr4CoP


Relaxed crystal structures (±0.07 eV per atom)

### ZrNiP2
Space group P4/nmm (No. 129), 8 atoms in the conventional cell, origin choice 2
Cell: a = 3.582 Å, c = 8.920 Å
Zr ×2 at 0.2500 0.2500 0.7701; neighbours 8 P at 2.72 Å, 4 Ni at 3.00 Å, 4 Zr at 3.58 Å
Ni ×2 at 0.7500 0.2500 0.5000; neighbours 4 P at 2.28 Å, 4 Ni at 2.53 Å, 4 Zr at 3.00 Å
P ×2 at 0.7500 0.2500 0.0000; neighbours 4 P at 2.53 Å, 4 Zr at 2.72 Å
P ×2 at 0.2500 0.2500 0.3416; neighbours 4 Ni at 2.28 Å, 4 Zr at 2.72 Å
Volume 57.2 Å³ per formula unit, formation energy −4.13 eV per formula unit

### Zr2NiP2
Space group P6_3/mmc (No. 194), 10 atoms in the conventional cell
Cell: a = 3.760 Å, c = 12.920 Å
Zr ×4 at 0.6667 0.3333 0.8900; neighbours 6 P at 2.59–2.83 Å, 3 Ni at 2.83 Å, 10 Zr at 3.58–3.76 Å
Ni ×2 at 0.0000 0.0000 0.7500; neighbours 3 P at 2.17 Å, 6 Zr at 2.83 Å
P ×2 at 0.0000 0.0000 0.0000; neighbours 6 Zr at 2.59 Å
P ×2 at 0.6667 0.3333 0.2500; neighbours 3 Ni at 2.17 Å, 6 Zr at 2.83 Å
Volume 79.1 Å³ per formula unit, formation energy −6.97 eV per formula unit

### ZrNiP
Space group Cmcm (No. 63), 12 atoms in the conventional cell
Cell: a = 3.567 Å, b = 9.264 Å, c = 5.151 Å
Zr ×4 at 0.5000 0.2976 0.2500; neighbours 5 P at 2.61–2.77 Å, 6 Ni at 2.89–3.04 Å, 6 Zr at 3.25–3.57 Å
Ni ×4 at 0.0000 0.5000 0.5000; neighbours 4 P at 2.36 Å, 2 Ni at 2.58 Å, 6 Zr at 2.89–3.04 Å
P ×4 at 0.0000 0.0922 0.2500; neighbours 4 Ni at 2.36 Å, 5 Zr at 2.61–2.77 Å
Volume 42.6 Å³ per formula unit, formation energy −3.32 eV per formula unit

### Zr2Ni12P7
Space group P-6 (No. 174), 21 atoms in the conventional cell
Cell: a = 8.973 Å, c = 3.561 Å
Zr ×1 at 0.6667 0.3333 0.0000; neighbours 6 P at 2.77 Å, 12 Ni at 2.96–3.18 Å, 2 Zr at 3.56 Å
Zr ×1 at 0.0000 0.0000 0.5000; neighbours 6 P at 2.77 Å, 12 Ni at 2.90–3.48 Å, 2 Zr at 3.56 Å
Ni ×3 at 0.9600 0.7272 0.0000; neighbours 4 P at 2.18–2.32 Å, 5 Ni at 2.50–2.74 Å, 3 Zr at 2.90–3.18 Å
Ni ×3 at 0.5526 0.7932 0.5000; neighbours 5 P at 2.31–2.51 Å, 9 Ni at 2.64–2.96 Å, 1 Zr at 3.48 Å
Ni ×3 at 0.0565 0.5096 0.0000; neighbours 4 P at 2.16–2.27 Å, 7 Ni at 2.50–2.67 Å, 1 Zr at 3.03 Å
Ni ×3 at 0.8988 0.2787 0.5000; neighbours 4 P at 2.21–2.30 Å, 5 Ni at 2.56–2.66 Å, 3 Zr at 2.96–3.06 Å
P ×1 at 0.3333 0.6667 0.0000; neighbours 9 Ni at 2.16–2.47 Å
P ×3 at 0.7465 0.7871 0.0000; neighbours 7 Ni at 2.18–2.51 Å, 2 Zr at 2.77 Å
P ×3 at 0.9211 0.5452 0.5000; neighbours 7 Ni at 2.21–2.32 Å, 2 Zr at 2.77 Å
Volume 248.3 Å³ per formula unit, formation energy −16.69 eV per formula unit

### PaNi3
Space group P6_3/mmc (No. 194), 8 atoms in the conventional cell
Cell: a = 5.314 Å, c = 4.700 Å
Pa ×2 at 0.3333 0.6667 0.7500; neighbours 12 Ni at 2.66–2.85 Å, 8 Pa at 3.86–4.70 Å
Ni ×6 at 0.1589 0.3177 0.2500; neighbours 8 Ni at 2.53–2.78 Å, 4 Pa at 2.66–2.85 Å
Volume 57.5 Å³ per formula unit, formation energy −1.74 eV per formula unit

### PaNi2Sb
Space group Fm-3m (No. 225), 16 atoms in the conventional cell
Cell: a = 6.485 Å
Pa ×4 at 0.0000 0.0000 0.0000; neighbours 8 Ni at 2.81 Å, 6 Sb at 3.24 Å, 12 Pa at 4.59 Å
Ni ×8 at 0.7500 0.7500 0.7500; neighbours 4 Sb at 2.81 Å, 4 Pa at 2.81 Å
Sb ×4 at 0.5000 0.5000 0.5000; neighbours 8 Ni at 2.81 Å, 6 Pa at 3.24 Å
Volume 68.2 Å³ per formula unit, formation energy −2.01 eV per formula unit

### PaNi2Sn
Space group Fm-3m (No. 225), 16 atoms in the conventional cell
Cell: a = 6.487 Å
Pa ×4 at 0.0000 0.0000 0.0000; neighbours 8 Ni at 2.81 Å, 6 Sn at 3.24 Å, 12 Pa at 4.59 Å
Ni ×8 at 0.7500 0.7500 0.7500; neighbours 4 Sn at 2.81 Å, 4 Pa at 2.81 Å
Sn ×4 at 0.5000 0.5000 0.5000; neighbours 8 Ni at 2.81 Å, 6 Pa at 3.24 Å
Volume 68.2 Å³ per formula unit, formation energy −2.11 eV per formula unit

### PaNi2Zn
Space group Fm-3m (No. 225), 16 atoms in the conventional cell
Cell: a = 6.322 Å
Pa ×4 at 0.5000 0.5000 0.5000; neighbours 8 Ni at 2.74 Å, 6 Zn at 3.16 Å, 12 Pa at 4.47 Å
Zn ×4 at 0.5000 0.0000 0.5000; neighbours 8 Ni at 2.74 Å, 6 Pa at 3.16 Å
Ni ×8 at 0.7500 0.7500 0.2500; neighbours 4 Pa at 2.74 Å, 4 Zn at 2.74 Å
Volume 63.2 Å³ per formula unit, formation energy −1.34 eV per formula unit